# Crystal structure (computed, ±0.03 eV/atom)

Li7CoMn4O12
Space group P-1 (No. 2), 24 atoms in the conventional cell
Cell: a = 2.872 Å, b = 7.499 Å, c = 9.975 Å, α = 71.96 °, β = 88.97 °, γ = 80.74 °
Li ×1 at 0.0000 0.0000 0.0000; neighbours 6 O at 2.01–2.10 Å
Li ×2 at 0.8175 0.3349 0.2509; neighbours 6 O at 2.00–2.27 Å
Li ×2 at 0.5031 0.0068 0.7576; neighbours 6 O at 2.02–2.25 Å
Li ×2 at 0.1482 0.6756 0.2428; neighbours 6 O at 1.98–2.15 Å
Mn ×2 at 0.3454 0.3284 0.5051; neighbours 6 O at 1.91–2.18 Å
Mn ×2 at 0.6661 0.6756 0.0035; neighbours 6 O at 1.77–2.02 Å
Co ×1 at 0.0000 0.0000 0.5000; neighbours 6 O at 1.93–1.94 Å
O ×2 at 0.2341 0.5110 0.1078; neighbours 3 Mn at 1.95–2.02 Å, 3 Li at 2.08–2.19 Å
O ×2 at 0.9670 0.1581 0.6209; neighbours 2 Mn at 1.91–2.14 Å, 1 Co at 1.93 Å, 3 Li at 2.02–2.10 Å
O ×2 at 0.5914 0.8188 0.1164; neighbours 1 Mn at 1.77 Å, 5 Li at 1.98–2.10 Å
O ×2 at 0.8847 0.1913 0.1112; neighbours 2 Mn at 1.90 Å, 4 Li at 2.00–2.25 Å
O ×2 at 0.5622 0.8446 0.6060; neighbours 2 Co at 1.93–1.94 Å, 1 Mn at 1.94 Å, 3 Li at 2.07–2.27 Å
O ×2 at 0.2838 0.5018 0.6169; neighbours 3 Mn at 1.91–2.18 Å, 3 Li at 2.05–2.15 Å
Volume 201.5 Å³ per formula unit, formation energy -2.090 eV/atom